Crystal structures (computed, ±5 kJ/mol per atom)

### Li2Fe3SnO8
Space group C2/m (No. 12), 56 atoms in the conventional cell
Cell: a = 10.532 Å, b = 5.918 Å, c = 10.170 Å, β = 109.21 °
Li ×4; neighbours 4 O at 1.97–2.05 Å
Li ×4; neighbours 4 O at 1.88–2.13 Å
Fe ×8; neighbours 6 O at 1.97–2.07 Å
Fe ×2; neighbours 6 O at 2.02–2.04 Å
Fe ×2; neighbours 6 O at 1.86–1.90 Å
Sn ×4; neighbours 6 O at 2.04–2.08 Å
O ×4; neighbours 3 Fe at 1.97–2.02 Å, 1 Li at 2.05 Å
O ×4; neighbours 3 Fe at 1.86–2.06 Å, 1 Li at 2.13 Å
O ×4; neighbours 1 Li at 1.88 Å, 2 Fe at 2.01 Å, 1 Sn at 2.04 Å
O ×4; neighbours 1 Li at 1.97 Å, 2 Fe at 2.00 Å, 1 Sn at 2.04 Å
O ×8; neighbours 1 Li at 1.97 Å, 2 Fe at 2.00–2.04 Å, 1 Sn at 2.04 Å
O ×8; neighbours 2 Fe at 1.90–2.07 Å, 1 Li at 2.01 Å, 1 Sn at 2.08 Å
Volume 149.7 Å³ per formula unit, formation energy −2427 kJ/mol

### NiMn5P6O24
Space group R3 (No. 146), 108 atoms in the conventional cell
Cell: a = 8.327 Å, c = 20.609 Å
Mn ×3; neighbours 6 O at 2.14–2.22 Å
Mn ×3; neighbours 6 O at 1.81–1.90 Å
Mn ×3; neighbours 6 O at 2.20–2.24 Å
Mn ×3; neighbours 6 O at 1.85–1.92 Å
Mn ×3; neighbours 6 O at 1.84–1.94 Å
Ni ×3; neighbours 6 O at 1.96–2.08 Å
P ×9; neighbours 4 O at 1.48–1.56 Å
P ×9; neighbours 4 O at 1.51–1.55 Å
O ×9; neighbours 1 P at 1.53 Å, 1 Mn at 1.84 Å
O ×9; neighbours 1 P at 1.56 Å, 2 Mn at 1.92–2.22 Å
O ×9; neighbours 1 P at 1.48 Å, 1 Ni at 1.96 Å
O ×9; neighbours 1 P at 1.56 Å, 2 Mn at 1.90–2.24 Å
O ×9; neighbours 1 P at 1.53 Å, 1 Mn at 1.85 Å
O ×9; neighbours 1 P at 1.51 Å, 1 Ni at 2.08 Å, 1 Mn at 2.14 Å
O ×9; neighbours 1 P at 1.55 Å, 2 Mn at 1.94–2.20 Å
O ×9; neighbours 1 P at 1.52 Å, 1 Mn at 1.81 Å
Volume 412.5 Å³ per formula unit, formation energy −7724 kJ/mol
Same arrangement of atoms: CrFe5P6O24, Fe5WP6O24, Fe5TiP6O24, Fe5NbP6O24

### Cs2Cu3NiF10
Space group P-1 (No. 2), 16 atoms in the conventional cell
Cell: a = 6.498 Å, b = 6.619 Å, c = 7.144 Å, α = 63.05 °, β = 63.32 °, γ = 68.00 °
Cs ×2; neighbours 13 F at 2.83–3.91 Å
Cu ×1; neighbours 4 F at 1.88 Å
Cu ×1; neighbours 6 F at 1.88–2.36 Å
Cu ×1; neighbours 4 F at 1.88 Å
Ni ×1; neighbours 6 F at 1.96–2.03 Å
F ×2; neighbours 2 Cu at 1.88–1.95 Å, 2 Cs at 3.30–3.34 Å
F ×2; neighbours 1 Cu at 1.89 Å, 1 Ni at 1.96 Å, 3 Cs at 2.83–3.91 Å
F ×2; neighbours 1 Cu at 1.88 Å, 1 Ni at 2.00 Å, 3 Cs at 3.03–3.49 Å
F ×2; neighbours 1 Cu at 1.88 Å, 1 Ni at 2.03 Å, 3 Cs at 3.17–3.42 Å
F ×2; neighbours 2 Cu at 1.88–2.36 Å, 2 Cs at 2.90–2.95 Å
Volume 239.0 Å³ per formula unit, formation energy −3500 kJ/mol

### Lu3Sc2Al3O12
Space group Ia-3d (No. 230), 160 atoms in the conventional cell
Cell: a = 12.183 Å
Lu ×24; neighbours 8 O at 2.32–2.39 Å
Sc ×16; neighbours 6 O at 2.08 Å
Al ×24; neighbours 4 O at 1.76 Å
O ×96; neighbours 1 Al at 1.76 Å, 1 Sc at 2.08 Å, 2 Lu at 2.32–2.39 Å
Volume 226.0 Å³ per formula unit, formation energy −7377 kJ/mol
Same arrangement of atoms: Na3Li3Rh2F12, Mg3Si3Sb2O12, Zn3Co2Si3O12, Li3Pr3Te2O12

### AgH6PN2F6
Space group P1 (No. 1), 64 atoms in the conventional cell
Cell: a = 5.920 Å, b = 7.935 Å, c = 13.840 Å, α = 90.01 °, β = 90.01 °, γ = 90.02 °
Ag: neighbours 2 N at 2.12 Å
P: neighbours 6 F at 1.60 Å
H: neighbours 1 N at 1.01 Å
N: neighbours 3 H at 1.01 Å, 1 Ag at 2.12 Å
F: neighbours 1 P at 1.60 Å
Volume 162.5 Å³ per formula unit, formation energy −2300 kJ/mol

### DyCd2
Space group P6/mmm (No. 191), 3 atoms in the conventional cell
Cell: a = 4.890 Å, c = 3.414 Å
Dy ×1; neighbours 12 Cd at 3.30 Å, 2 Dy at 3.41 Å
Cd ×2; neighbours 5 Cd at 2.82–3.41 Å, 6 Dy at 3.30 Å
Volume 70.7 Å³ per formula unit, formation energy −106 kJ/mol
Same arrangement of atoms: SmCd2, ErCd2, YCd2, GdCd2